Polymorphs of Sc2Ti2O7 (calculated, machine-learned potential, ±1.7 kcal/mol)

1) P2_1, 115.3 Å³ per formula unit, energy above the lowest 0.0 kcal/mol
   Sc: 7 to 8 O at 2.05–2.66 Å
   Ti: 6 O at 1.77–2.26 Å
   O: 1 to 2 Ti at 1.77–2.26 Å, 1 to 3 Sc at 2.05–2.66 Å
2) C2/m, 142.9 Å³ per formula unit, energy above the lowest 0.6 kcal/mol
   Sc: 6 O at 2.05–2.16 Å
   Ti: 5 O at 1.79–2.19 Å
   O: 1 to 2 Ti at 1.79–2.19 Å, 0 to 2 Sc at 2.05–2.16 Å